# Relaxed crystal structure (computed, ±3 kJ/mol per atom)

CaNi2O4
Space group Fdd2 (No. 43), 56 atoms in the conventional cell
Cell: a = 9.020 Å, b = 10.356 Å, c = 6.532 Å
Ca ×8 at 0.5000 0.5000 0.0965; neighbours 8 O at 2.23–2.81 Å
Ni ×16 at 0.3577 0.3594 0.7539; neighbours 5 O at 1.86–2.09 Å
O ×16 at 0.6506 0.3412 0.2283; neighbours 3 Ni at 1.88–2.09 Å, 2 Ca at 2.30–2.81 Å
O ×16 at 0.3107 0.3672 0.0324; neighbours 2 Ni at 1.86 Å, 2 Ca at 2.23–2.45 Å
Volume 76.3 Å³ per formula unit, formation energy -1114 kJ/mol